Relaxed crystal structures (calculated, from a machine-learned potential, ±1.2 kcal/mol per atom)

### Na3Tl
Space group Fm-3m (No. 225), 16 atoms in the conventional cell
Cell: a = 7.708 Å
Na ×8; neighbours 10 Na at 3.34–3.85 Å, 4 Tl at 3.34 Å
Na ×4; neighbours 8 Na at 3.34 Å, 6 Tl at 3.85 Å
Tl ×4; neighbours 14 Na at 3.34–3.85 Å
Volume 114.5 Å³ per formula unit, formation energy -7 kcal/mol

---

### Mg4AlB10
Space group P6/mmm (No. 191), 15 atoms in the conventional cell
Cell: a = 3.053 Å, c = 17.243 Å
Mg ×2; neighbours 12 B at 2.46–2.54 Å, 7 Mg at 3.05–3.47 Å
Mg ×2; neighbours 12 B at 2.48 Å, 8 Mg at 3.05–3.50 Å
Al ×1; neighbours 12 B at 2.36 Å
B ×4; neighbours 3 B at 1.76 Å, 3 Al at 2.36 Å, 3 Mg at 2.54 Å
B ×4; neighbours 3 B at 1.76 Å, 6 Mg at 2.46–2.49 Å
B ×2; neighbours 3 B at 1.76 Å, 6 Mg at 2.48 Å
Volume 139.2 Å³ per formula unit, formation energy -60 kcal/mol

---

### MnOF
Space group P1 (No. 1), 24 atoms in the conventional cell
Cell: a = 4.465 Å, b = 7.511 Å, c = 7.526 Å, α = 95.79 °, β = 90.80 °, γ = 90.42 °
Mn ×1; neighbours 3 O at 1.85–1.96 Å, 3 F at 1.98–2.14 Å
Mn ×1; neighbours 3 O at 1.87–1.94 Å, 3 F at 2.03–2.12 Å
Mn ×1; neighbours 3 O at 1.87–2.00 Å, 3 F at 1.94–2.12 Å
Mn ×1; neighbours 3 O at 1.89–1.96 Å, 3 F at 1.98–2.07 Å
Mn ×1; neighbours 3 O at 1.87–1.98 Å, 3 F at 1.94–2.17 Å
Mn ×1; neighbours 2 O at 1.85–1.90 Å, 4 F at 1.94–2.10 Å
Mn ×1; neighbours 4 O at 1.90–2.09 Å, 2 F at 1.97–2.19 Å
Mn ×1; neighbours 3 O at 1.91–1.93 Å, 3 F at 2.00–2.10 Å
O ×1; neighbours 3 Mn at 1.87–1.94 Å
O ×1; neighbours 3 Mn at 1.85–1.98 Å
O ×1; neighbours 3 Mn at 1.91–1.97 Å
O ×1; neighbours 3 Mn at 1.90–1.91 Å
O ×1; neighbours 3 Mn at 1.85–2.09 Å
O ×1; neighbours 3 Mn at 1.92–2.00 Å
O ×1; neighbours 3 Mn at 1.89–1.97 Å
O ×1; neighbours 3 Mn at 1.87–1.96 Å
F ×1; neighbours 3 Mn at 1.94–2.07 Å
F ×1; neighbours 3 Mn at 1.98–2.12 Å
F ×1; neighbours 3 Mn at 2.00–2.07 Å
F ×1; neighbours 3 Mn at 1.96–2.14 Å
F ×1; neighbours 3 Mn at 1.94–2.19 Å
F ×1; neighbours 3 Mn at 1.97–2.10 Å
F ×1; neighbours 3 Mn at 1.98–2.17 Å
F ×1; neighbours 3 Mn at 1.94–2.10 Å
Volume 31.4 Å³ per formula unit, formation energy -160 kcal/mol

---

### BaCaB2O5
Space group P2_1/c (No. 14), 72 atoms in the conventional cell
Cell: a = 6.540 Å, b = 20.463 Å, c = 8.186 Å, β = 117.09 °
Ba ×4; neighbours 9 O at 2.61–3.42 Å
Ba ×4; neighbours 9 O at 2.63–3.31 Å
Ca ×4; neighbours 6 O at 2.34–2.37 Å
Ca ×4; neighbours 6 O at 2.31–2.38 Å
B ×4; neighbours 3 O at 1.36–1.43 Å
B ×4; neighbours 3 O at 1.35–1.45 Å
B ×4; neighbours 3 O at 1.35–1.43 Å
B ×4; neighbours 3 O at 1.35–1.45 Å
O ×4; neighbours 1 B at 1.36 Å, 1 Ca at 2.34 Å, 2 Ba at 2.68 Å
O ×4; neighbours 1 B at 1.35 Å, 1 Ca at 2.33 Å, 2 Ba at 2.63–2.69 Å
O ×4; neighbours 1 B at 1.35 Å, 1 Ca at 2.31 Å, 2 Ba at 2.63–2.74 Å
O ×4; neighbours 1 B at 1.35 Å, 1 Ca at 2.34 Å, 2 Ba at 2.61–2.79 Å
O ×4; neighbours 1 B at 1.36 Å, 2 Ca at 2.36 Å, 1 Ba at 2.83 Å
O ×4; neighbours 2 B at 1.43–1.45 Å, 2 Ba at 2.73–2.97 Å
O ×4; neighbours 1 B at 1.36 Å, 2 Ca at 2.36 Å, 2 Ba at 3.04–3.42 Å
O ×4; neighbours 1 B at 1.35 Å, 2 Ca at 2.37 Å, 1 Ba at 3.00 Å
O ×4; neighbours 2 B at 1.43–1.45 Å, 2 Ba at 2.68–3.05 Å
O ×4; neighbours 1 B at 1.35 Å, 2 Ca at 2.35 Å, 2 Ba at 3.31–3.39 Å
Volume 121.9 Å³ per formula unit, formation energy -654 kcal/mol

---

### GdTa4O12
Space group P1 (No. 1), 17 atoms in the conventional cell
Cell: a = 5.355 Å, b = 5.407 Å, c = 7.895 Å, α = 90.06 °, β = 90.05 °, γ = 90.89 °
Gd ×1; neighbours 11 O at 2.32–3.25 Å
Ta ×1; neighbours 6 O at 1.86–2.21 Å
Ta ×1; neighbours 6 O at 1.87–2.17 Å
Ta ×1; neighbours 6 O at 1.93–2.04 Å
Ta ×1; neighbours 6 O at 1.88–2.17 Å
O ×1; neighbours 2 Ta at 1.97–2.00 Å, 1 Gd at 2.39 Å
O ×1; neighbours 2 Ta at 1.96–2.01 Å, 1 Gd at 2.41 Å
O ×1; neighbours 2 Ta at 1.93–2.03 Å, 1 Gd at 2.37 Å
O ×1; neighbours 2 Ta at 1.93–1.99 Å, 1 Gd at 2.46 Å
O ×1; neighbours 2 Ta at 1.93–2.04 Å, 1 Gd at 2.37 Å
O ×1; neighbours 2 Ta at 1.94–2.00 Å, 1 Gd at 2.44 Å
O ×1; neighbours 2 Ta at 1.95–2.21 Å, 2 Gd at 2.32–3.08 Å
O ×1; neighbours 2 Ta at 2.17 Å, 2 Gd at 2.57–2.88 Å
O ×1; neighbours 2 Ta at 1.86–2.03 Å
O ×1; neighbours 2 Ta at 1.87 Å
O ×1; neighbours 2 Ta at 1.89–1.96 Å, 1 Gd at 3.25 Å
O ×1; neighbours 2 Ta at 1.88–1.98 Å
Volume 228.5 Å³ per formula unit, formation energy -1190 kcal/mol

---

### TlDyO2
Space group R-3m (No. 166), 12 atoms in the conventional cell
Cell: a = 3.474 Å, c = 19.201 Å
Dy ×3; neighbours 6 O at 2.29 Å
Tl ×3; neighbours 6 O at 2.90 Å
O ×6; neighbours 3 Dy at 2.29 Å, 3 Tl at 2.90 Å
Volume 66.9 Å³ per formula unit, formation energy -235 kcal/mol